Li2NiVO4 polymorphs (computed, ±5 kJ/mol)

1) P2/m, 69.1 Å³ per formula unit, relative energy 0.0 kJ/mol
   Li: 6 O at 2.02–2.19 Å
   V: 6 O at 1.86–2.00 Å
   Ni: 6 O at 2.04 Å
   O: 1 to 2 V at 1.86–2.00 Å, 1 to 2 Ni at 2.04 Å, 3 Li at 2.02–2.19 Å
2) Imma, 69.0 Å³ per formula unit, relative energy 0.1 kJ/mol
   Li: 6 O at 2.01–2.19 Å
   V: 6 O at 1.86–2.00 Å
   Ni: 6 O at 2.04 Å
   O: 1 to 2 V at 1.86–2.00 Å, 1 to 2 Ni at 2.04 Å, 3 Li at 2.01–2.19 Å
3) P-1, 69.2 Å³ per formula unit, relative energy 2.7 kJ/mol
   Li: 6 O at 2.03–2.24 Å
   V: 6 O at 1.82–2.02 Å
   Ni: 6 O at 2.02–2.10 Å
   O: 1 to 2 V at 1.82–2.02 Å, 3 Li at 2.03–2.24 Å, 1 to 2 Ni at 2.02–2.10 Å


Crystal structure (±0.03 eV per atom)

### Li5Ni3V2O10
Space group P1 (No. 1), 20 atoms in the conventional cell
Cell: a = 5.009 Å, b = 5.023 Å, c = 7.615 Å, α = 71.10 °, β = 71.50 °, γ = 79.62 °
Li ×1 at 0.4980 0.0065 0.4973; neighbours 6 O at 2.00–2.12 Å
Li ×1 at 0.2148 0.4933 0.6050; neighbours 6 O at 2.02–2.21 Å
Li ×1 at 0.7945 0.4932 0.3958; neighbours 6 O at 1.98–2.19 Å
Li ×1 at 0.4067 0.4867 0.1998; neighbours 6 O at 2.01–2.19 Å
Li ×1 at 0.5901 0.5080 0.8044; neighbours 6 O at 2.03–2.24 Å
V ×1 at 0.0979 0.9725 0.3155; neighbours 6 O at 1.78–2.05 Å, 1 V at 2.82 Å
V ×1 at 0.8984 0.0201 0.6950; neighbours 6 O at 1.79–2.06 Å, 1 V at 2.82 Å
Ni ×1 at 0.9990 0.5006 0.0006; neighbours 6 O at 2.02–2.16 Å
Ni ×1 at 0.6953 0.0084 0.1007; neighbours 6 O at 2.02–2.07 Å
Ni ×1 at 0.3039 0.9982 0.8988; neighbours 6 O at 2.02–2.08 Å
O ×1 at 0.0495 0.7689 0.1583; neighbours 1 V at 1.90 Å, 3 Ni at 2.04–2.16 Å, 2 Li at 2.09–2.11 Å
O ×1 at 0.9508 0.2426 0.8452; neighbours 1 V at 1.94 Å, 3 Ni at 2.04–2.10 Å, 2 Li at 2.06–2.09 Å
O ×1 at 0.3293 0.2344 0.0669; neighbours 2 Li at 2.01–2.19 Å, 3 Ni at 2.02–2.05 Å, 1 V at 2.05 Å
O ×1 at 0.6651 0.7659 0.9384; neighbours 1 V at 2.02 Å, 3 Ni at 2.02–2.05 Å, 2 Li at 2.03–2.19 Å
O ×1 at 0.1393 0.2232 0.4499; neighbours 2 V at 1.93 Å, 4 Li at 2.00–2.21 Å
O ×1 at 0.8668 0.7744 0.5337; neighbours 2 V at 1.79–2.06 Å, 4 Li at 2.05–2.24 Å
O ×1 at 0.2194 0.7654 0.7491; neighbours 1 V at 1.93 Å, 3 Li at 2.02–2.14 Å, 2 Ni at 2.05 Å
O ×1 at 0.7802 0.2373 0.2486; neighbours 1 V at 1.97 Å, 3 Li at 1.98–2.12 Å, 2 Ni at 2.02 Å
O ×1 at 0.4194 0.7707 0.3428; neighbours 1 V at 1.78 Å, 1 Ni at 2.07 Å, 4 Li at 2.08–2.19 Å
O ×1 at 0.5817 0.2297 0.6541; neighbours 1 V at 1.79 Å, 4 Li at 2.05–2.12 Å, 1 Ni at 2.07 Å
Volume 171.3 Å³ per formula unit, formation energy −41.36 eV per formula unit